## Relaxed crystal structure (calculated, machine-learned potential, ±0.05 eV/atom)

### Ti2TcIr
Space group Fm-3m (No. 225), 16 atoms in the conventional cell
Cell: a = 6.162 Å
Ti ×8 at 0.2500 0.7500 0.7500; neighbours 4 Tc at 2.67 Å, 4 Ir at 2.67 Å, 6 Ti at 3.08 Å
Tc ×4 at 0.5000 0.5000 0.0000; neighbours 8 Ti at 2.67 Å, 6 Ir at 3.08 Å
Ir ×4 at 0.5000 0.5000 0.5000; neighbours 8 Ti at 2.67 Å, 6 Tc at 3.08 Å
Volume 58.5 Å³ per formula unit, formation energy -0.829 eV/atom
Same arrangement of atoms: MnCoGa2, ZrAu2Cd, Tb2RhPd, FeRu2Si

---

## Relaxed crystal structures (±0.05 eV per atom)

Li3V2O3F3
Space group Cm (No. 8), 22 atoms in the conventional cell
Cell: a = 5.563 Å, b = 3.105 Å, c = 13.259 Å, β = 98.52 °
Li ×2 at 0.6401 0.5000 0.4253; neighbours 4 F at 1.84–1.88 Å, 1 O at 2.32 Å
Li ×2 at 0.7667 0.5000 0.7829; neighbours 3 F at 1.89 Å, 1 O at 1.96 Å
Li ×2 at 0.3730 0.5000 0.6039; neighbours 4 F at 1.84–1.90 Å
V ×2 at 0.9956 0.0000 0.9958; neighbours 6 O at 1.97–2.16 Å
V ×2 at 0.2402 0.5000 0.2241; neighbours 4 O at 1.84–1.90 Å, 1 F at 2.19 Å
O ×2 at 0.5747 0.5000 0.2481; neighbours 3 V at 1.84–1.86 Å, 1 Li at 2.32 Å
O ×2 at 0.8144 0.5000 0.9322; neighbours 1 Li at 1.96 Å, 3 V at 1.97–2.07 Å
O ×2 at 0.1904 0.5000 0.0795; neighbours 4 V at 1.90–2.16 Å
F ×2 at 0.6886 0.5000 0.5659; neighbours 4 Li at 1.84–1.90 Å
F ×2 at 0.2993 0.5000 0.3908; neighbours 3 Li at 1.88 Å, 1 V at 2.19 Å
F ×2 at 0.4239 0.5000 0.7443; neighbours 4 Li at 1.84–1.90 Å
Volume 113.3 Å³ per formula unit, formation energy -30.81 eV per formula unit

---

MnH8C2NCl3
Space group P2_1/c (No. 14), 60 atoms in the conventional cell
Cell: a = 8.628 Å, b = 13.018 Å, c = 6.402 Å, β = 99.58 °
Mn ×4 at 0.2007 0.7448 0.5208; neighbours 6 Cl at 2.49–2.58 Å
H ×4 at 0.8725 0.5738 0.9221; neighbours 1 N at 1.03 Å
H ×4 at 0.8843 0.9586 0.0550; neighbours 1 C at 1.08 Å
H ×4 at 0.3214 0.4330 0.5028; neighbours 1 C at 1.09 Å
H ×4 at 0.6342 0.9147 0.5551; neighbours 1 C at 1.09 Å
H ×4 at 0.8134 0.8334 0.0980; neighbours 1 C at 1.09 Å
H ×4 at 0.2436 0.9780 0.6739; neighbours 1 N at 1.03 Å
H ×4 at 0.4702 0.0853 0.7102; neighbours 1 C at 1.09 Å
H ×4 at 0.3468 0.1904 0.6174; neighbours 1 C at 1.09 Å
C ×4 at 0.2117 0.0849 0.8994; neighbours 3 H at 1.08 Å, 1 N at 1.48 Å
C ×4 at 0.3625 0.1079 0.6073; neighbours 3 H at 1.09 Å, 1 N at 1.48 Å
N ×4 at 0.2283 0.0560 0.6803; neighbours 2 H at 1.03 Å, 2 C at 1.48 Å
Cl ×4 at 0.6043 0.1665 0.1872; neighbours 2 Mn at 2.53–2.57 Å
Cl ×4 at 0.8039 0.1023 0.7199; neighbours 2 Mn at 2.49–2.51 Å
Cl ×4 at 0.9994 0.8316 0.7176; neighbours 2 Mn at 2.57 Å
Volume 177.3 Å³ per formula unit, formation energy -9.60 eV per formula unit

---

Ba2YCl7
Space group P2_1/c (No. 14), 40 atoms in the conventional cell
Cell: a = 8.610 Å, b = 10.365 Å, c = 15.258 Å, β = 120.49 °
Ba ×4 at 0.2916 0.1729 0.0557; neighbours 8 Cl at 2.98–4.02 Å
Ba ×4 at 0.9087 0.2990 0.7375; neighbours 8 Cl at 2.99–3.46 Å
Y ×4 at 0.4349 0.6023 0.1075; neighbours 7 Cl at 2.65–2.96 Å
Cl ×4 at 0.3864 0.5471 0.2647; neighbours 1 Y at 2.70 Å, 2 Ba at 2.99–3.03 Å
Cl ×4 at 0.4127 0.8748 0.3140; neighbours 1 Y at 2.67 Å, 2 Ba at 3.05–3.11 Å
Cl ×4 at 0.2764 0.2215 0.2479; neighbours 1 Y at 2.65 Å, 2 Ba at 3.04–3.10 Å
Cl ×4 at 0.2783 0.4410 0.9424; neighbours 2 Y at 2.74–2.96 Å, 2 Ba at 3.24–3.46 Å
Cl ×4 at 0.0486 0.0473 0.8557; neighbours 3 Ba at 2.98–3.05 Å
Cl ×4 at 0.4081 0.8170 0.0015; neighbours 1 Y at 2.69 Å, 3 Ba at 3.12–4.02 Å
Cl ×4 at 0.9053 0.3185 0.9573; neighbours 1 Y at 2.70 Å, 2 Ba at 3.24–3.37 Å
Volume 293.3 Å³ per formula unit, formation energy -27.84 eV per formula unit

---

Fe2O3F
Space group Cc (No. 9), 48 atoms in the conventional cell
Cell: a = 5.861 Å, b = 12.455 Å, c = 6.693 Å, β = 91.22 °
Fe ×4 at 0.7520 0.3747 0.7797; neighbours 5 O at 1.84–1.96 Å, 1 F at 2.17 Å
Fe ×4 at 0.2485 0.3753 0.7158; neighbours 5 O at 1.92–1.99 Å, 1 F at 2.18 Å
Fe ×4 at 0.4995 0.3752 0.2502; neighbours 4 O at 1.93–1.95 Å, 2 F at 1.98 Å
Fe ×4 at 0.9991 0.3745 0.2495; neighbours 4 O at 1.83–1.87 Å, 2 F at 2.03–2.06 Å
O ×4 at 0.9884 0.4752 0.7519; neighbours 3 Fe at 1.87–1.99 Å
O ×4 at 0.5132 0.4697 0.7535; neighbours 3 Fe at 1.84–1.96 Å
O ×4 at 0.7571 0.3695 0.0719; neighbours 3 Fe at 1.83–1.96 Å
O ×4 at 0.2424 0.6214 0.9291; neighbours 3 Fe at 1.85–1.95 Å
O ×4 at 0.5099 0.2752 0.7501; neighbours 3 Fe at 1.87–1.98 Å
O ×4 at 0.9894 0.2797 0.7521; neighbours 3 Fe at 1.84–1.95 Å
F ×4 at 0.2522 0.3796 0.0413; neighbours 3 Fe at 1.99–2.18 Å
F ×4 at 0.7483 0.3719 0.4549; neighbours 3 Fe at 1.98–2.17 Å
Volume 61.1 Å³ per formula unit, formation energy -9.91 eV per formula unit